Crystal structures (calculated, machine-learned potential, ±5 kJ/mol per atom)

SrAl4
Space group I4/mmm (No. 139), 10 atoms in the conventional cell
Cell: a = 4.434 Å, c = 11.175 Å
Sr ×2 at 0.0000 0.0000 0.0000
Al ×4 at 0.5000 0.0000 0.2500
Al ×4 at 0.0000 0.0000 0.3839
Volume 109.8 Å³ per formula unit, formation energy -127 kJ/mol
Same arrangement of atoms: EuAl4, BaAl4, CaGa4, LaAl4

Ag10Te4Br3
Space group Cmc2_1 (No. 36), 136 atoms in the conventional cell
Cell: a = 15.338 Å, b = 15.542 Å, c = 13.591 Å
Ag ×8 at 0.4079 0.0272 0.7156
Ag ×8 at 0.8999 0.2477 0.8629
Ag ×8 at 0.0982 0.7729 0.5966
Ag ×8 at 0.8554 0.0454 0.8441
Ag ×8 at 0.1241 0.7365 0.8540
Ag ×8 at 0.8741 0.7739 0.1328
Ag ×8 at 0.8754 0.0249 0.6245
Ag ×4 at 0.0000 0.8738 0.2393
Ag ×8 at 0.3948 0.0976 0.0531
Ag ×8 at 0.5940 0.0658 0.4087
Ag ×4 at 0.0000 0.3519 0.7227
Te ×4 at 0.0000 0.8690 0.0363
Te ×4 at 0.0000 0.6108 0.8901
Te ×8 at 0.9087 0.1130 0.2518
Te ×8 at 0.6790 0.1294 0.2408
Te ×4 at 0.0000 0.3780 0.0727
Te ×4 at 0.0000 0.8847 0.4416
Br ×8 at 0.7535 0.7509 0.4896
Br ×8 at 0.7354 0.1309 0.7351
Br ×8 at 0.7484 0.0007 0.4914
Volume 405.0 Å³ per formula unit, formation energy -387 kJ/mol

MgFe4P4O16
Space group P1 (No. 1), 25 atoms in the conventional cell
Cell: a = 5.158 Å, b = 8.302 Å, c = 8.948 Å, α = 88.38 °, β = 86.79 °, γ = 72.62 °
Mg ×1 at 0.2510 0.6042 0.6593
Fe ×1 at 0.2641 0.2124 0.4820
Fe ×1 at 0.7429 0.2867 0.9923
Fe ×1 at 0.1468 0.7018 0.0358
Fe ×1 at 0.7868 0.8422 0.5074
P ×1 at 0.6883 0.2226 0.6561
P ×1 at 0.2939 0.3033 0.1538
P ×1 at 0.7080 0.6507 0.8421
P ×1 at 0.3256 0.8288 0.3515
O ×1 at 0.6325 0.0816 0.5611
O ×1 at 0.5605 0.1625 0.1274
O ×1 at 0.7235 0.1620 0.8165
O ×1 at 0.0490 0.2568 0.1061
O ×1 at 0.4202 0.3641 0.6302
O ×1 at 0.9293 0.2733 0.5905
O ×1 at 0.2502 0.3581 0.3184
O ×1 at 0.3537 0.4488 0.0555
O ×1 at 0.8167 0.4611 0.8699
O ×1 at 0.8482 0.6841 0.6912
O ×1 at 0.1931 0.7441 0.4800
O ×1 at 0.6319 0.7514 0.3543
O ×1 at 0.7832 0.7474 0.9648
O ×1 at 0.2106 0.8114 0.2050
O ×1 at 0.3961 0.6989 0.8265
O ×1 at 0.2439 0.0167 0.3937
Volume 365.1 Å³ per formula unit, formation energy -5401 kJ/mol

Li5CuF8
Space group R-3m (No. 166), 42 atoms in the conventional cell
Cell: a = 5.675 Å, c = 14.378 Å
Li ×6 at 0.0000 0.0000 0.8594
Li ×9 at 0.3333 0.1667 0.6667
Cu ×3 at 0.6667 0.3333 0.8333
F ×18 at 0.8207 0.6415 0.9102
F ×6 at 0.0000 0.0000 0.7339
Volume 133.7 Å³ per formula unit, formation energy -3666 kJ/mol
Same arrangement of atoms: NiFe5O8, MnFe5O8, Co5CuO8, Fe5TiO8

NaCNO
Space group P1 (No. 1), 4 atoms in the conventional cell
Cell: a = 3.533 Å, b = 3.534 Å, c = 5.205 Å, α = 74.97 °, β = 75.40 °, γ = 60.99 °
Na ×1 at 0.4925 0.4922 0.5045
C ×1 at 0.9931 0.9933 0.9991
N ×1 at 0.0971 0.0898 0.7668
O ×1 at 0.8873 0.8947 0.2396
Volume 54.3 Å³ per formula unit, formation energy -408 kJ/mol

LiMnPO4F
Space group P-1 (No. 2), 16 atoms in the conventional cell
Cell: a = 5.072 Å, b = 5.212 Å, c = 7.215 Å, α = 108.59 °, β = 104.47 °, γ = 98.13 °
Li ×2 at 0.9157 0.5648 0.1904
Mn ×1 at 0.0000 0.0000 0.0000
Mn ×1 at 0.5000 0.5000 0.5000
P ×2 at 0.4517 0.1208 0.7673
O ×2 at 0.7023 0.8359 0.0704
O ×2 at 0.6411 0.6761 0.3361
O ×2 at 0.6308 0.1768 0.3839
O ×2 at 0.2280 0.7812 0.1182
F ×2 at 0.1178 0.3374 0.2698
Volume 84.9 Å³ per formula unit, formation energy -1981 kJ/mol

EuAuAs
Space group P6_3/mmc (No. 194), 6 atoms in the conventional cell
Cell: a = 4.423 Å, c = 8.272 Å
Eu ×2 at 0.0000 0.0000 0.5000
As ×2 at 0.6667 0.3333 0.7500
Au ×2 at 0.3333 0.6667 0.7500
Volume 70.1 Å³ per formula unit, formation energy -287 kJ/mol
Same arrangement of atoms: SrZnPb, LaCuSn, LaCuSi, BaAuAs

ErCuP2
Space group Pnma (No. 62), 16 atoms in the conventional cell
Cell: a = 19.199 Å, b = 3.670 Å, c = 3.716 Å
Er ×4 at 0.8832 0.2500 0.2161
Cu ×4 at 0.7498 0.2500 0.7176
P ×4 at 0.0017 0.7500 0.3036
P ×4 at 0.6692 0.2500 0.2174
Volume 65.5 Å³ per formula unit, formation energy -388 kJ/mol